Crystal structure (computed, from a machine-learned potential, ±0.7 kcal/mol per atom)

### Ca10FeTi8NbO30
Space group P1 (No. 1), 100 atoms in the conventional cell
Cell: a = 5.367 Å, b = 5.458 Å, c = 38.131 Å, α = 89.97 °, β = 89.96 °, γ = 89.92 °
Ca: neighbours 9 to 10 O at 2.30–3.13 Å
Ti: neighbours 6 O at 1.87–2.05 Å
Nb: neighbours 6 O at 1.96–2.01 Å
Fe: neighbours 6 O at 1.99–2.04 Å
O: neighbours 0 to 2 Ti at 1.87–2.05 Å, 3 to 4 Ca at 2.30–3.13 Å, 0 to 1 Fe at 1.99–2.04 Å, 0 to 1 Nb at 1.96–2.01 Å
Volume 558.4 Å³ per formula unit, formation energy -3854 kcal/mol